Relaxed crystal structures (calculated, ±0.9 kcal/mol per atom)

Nb4UO12
Space group I4/mmm (No. 139), 34 atoms in the conventional cell
Cell: a = 5.501 Å, c = 15.588 Å
U ×2 at 0.0000 0.0000 0.0000; neighbours 12 O at 2.52–2.75 Å
Nb ×8 at 0.0000 0.5000 0.8726; neighbours 6 O at 1.91–1.99 Å
O ×16 at 0.2347 0.2347 0.8886; neighbours 2 Nb at 1.96 Å, 1 U at 2.52 Å
O ×4 at 0.0000 0.5000 0.7500; neighbours 2 Nb at 1.91 Å
O ×4 at 0.0000 0.5000 0.5000; neighbours 2 Nb at 1.99 Å, 2 U at 2.75 Å
Volume 235.8 Å³ per formula unit, formation energy -1134 kcal/mol

---

NbUO5
Space group Pcca (No. 54), 28 atoms in the conventional cell
Cell: a = 7.421 Å, b = 4.090 Å, c = 12.844 Å
U ×4 at 0.2500 0.0000 0.9770; neighbours 7 O at 2.05–2.38 Å
Nb ×4 at 0.5000 0.9129 0.7500; neighbours 6 O at 1.76–2.33 Å
O ×8 at 0.9565 0.0149 0.9024; neighbours 1 Nb at 2.01 Å, 2 U at 2.18–2.38 Å
O ×4 at 0.7500 0.0000 0.2062; neighbours 2 Nb at 1.97 Å, 1 U at 2.35 Å
O ×4 at 0.5000 0.4832 0.7500; neighbours 2 Nb at 1.76–2.33 Å
O ×4 at 0.2500 0.5000 0.9741; neighbours 2 U at 2.05 Å
Volume 97.5 Å³ per formula unit, formation energy -514 kcal/mol

---

Nb6UO16
Space group P1 (No. 1), 23 atoms in the conventional cell
Cell: a = 6.456 Å, b = 6.761 Å, c = 9.258 Å, α = 103.69 °, β = 103.53 °, γ = 105.75 °
U ×1 at 0.0478 0.9929 0.0160; neighbours 6 O at 2.21–2.30 Å
Nb ×1 at 0.1247 0.3947 0.8725; neighbours 4 O at 1.85–2.05 Å
Nb ×1 at 0.1374 0.5371 0.5081; neighbours 6 O at 1.80–2.20 Å
Nb ×1 at 0.3824 0.9011 0.3698; neighbours 5 O at 1.71–2.07 Å
Nb ×1 at 0.6236 0.1198 0.7400; neighbours 4 O at 1.80–2.07 Å
Nb ×1 at 0.6260 0.3970 0.4018; neighbours 6 O at 1.83–2.27 Å
Nb ×1 at 0.8410 0.5351 0.1019; neighbours 6 O at 1.81–2.23 Å
O ×1 at 0.0887 0.6669 0.9869; neighbours 2 Nb at 2.00–2.23 Å, 1 U at 2.25 Å
O ×1 at 0.2033 0.1495 0.8642; neighbours 1 Nb at 1.85 Å, 1 U at 2.21 Å
O ×1 at 0.1954 0.4948 0.7073; neighbours 2 Nb at 1.90 Å
O ×1 at 0.3872 0.4724 0.4556; neighbours 2 Nb at 1.88–1.92 Å
O ×1 at 0.0934 0.6549 0.3051; neighbours 3 Nb at 1.98–2.20 Å
O ×1 at 0.3521 0.8755 0.5793; neighbours 3 Nb at 2.01–2.17 Å
O ×1 at 0.5742 0.7855 0.3267; neighbours 1 Nb at 1.71 Å
O ×1 at 0.3413 0.0851 0.2440; neighbours 2 Nb at 1.92–2.27 Å, 1 U at 2.30 Å
O ×1 at 0.7158 0.9364 0.8294; neighbours 1 Nb at 1.80 Å, 1 U at 2.29 Å
O ×1 at 0.6244 0.3566 0.8866; neighbours 2 Nb at 1.84–2.01 Å
O ×1 at 0.6044 0.1945 0.5337; neighbours 3 Nb at 2.04–2.07 Å
O ×1 at 0.8691 0.6345 0.5340; neighbours 2 Nb at 1.83–2.06 Å
O ×1 at 0.6339 0.4133 0.1973; neighbours 2 Nb at 1.88–1.93 Å
O ×1 at 0.8037 0.7921 0.1039; neighbours 1 Nb at 1.81 Å, 1 U at 2.23 Å
O ×1 at 0.0155 0.3206 0.0503; neighbours 2 Nb at 2.05–2.10 Å, 1 U at 2.24 Å
O ×1 at 0.9080 0.2895 0.3856; neighbours 2 Nb at 1.80–2.16 Å
Volume 358.1 Å³ per formula unit, formation energy -1416 kcal/mol

---

Nb3UO10
Space group Fddd (No. 70), 112 atoms in the conventional cell, origin choice 2
Cell: a = 7.396 Å, b = 12.803 Å, c = 15.831 Å
U ×8 at 0.8750 0.8750 0.8750; neighbours 8 O at 1.88–2.59 Å
Nb ×16 at 0.8750 0.8750 0.6148; neighbours 6 O at 1.82–2.24 Å
Nb ×8 at 0.8750 0.8750 0.3750; neighbours 6 O at 1.95–1.97 Å
O ×16 at 0.8750 0.1733 0.3750; neighbours 2 Nb at 1.96 Å, 1 U at 2.58 Å
O ×16 at 0.8750 0.8750 0.7565; neighbours 1 U at 1.88 Å, 1 Nb at 2.24 Å
O ×32 at 0.9278 0.0240 0.6279; neighbours 2 Nb at 1.95 Å, 1 U at 2.59 Å
O ×16 at 0.6250 0.6250 0.7496; neighbours 2 Nb at 1.82–1.97 Å
Volume 187.4 Å³ per formula unit, formation energy -969 kcal/mol

---

### Nb6U2O21
Space group Cc (No. 9), 116 atoms in the conventional cell
Cell: a = 10.352 Å, b = 10.449 Å, c = 16.117 Å, β = 107.20 °
U ×4 at 0.6631 0.4889 0.3364
U ×4 at 0.3455 0.5161 0.6676
Nb ×4 at 0.1561 0.4709 0.3206
Nb ×4 at 0.8121 0.4913 0.6650
Nb ×4 at 0.9874 0.9837 0.9917
Nb ×4 at 0.0924 0.7381 0.1702
Nb ×4 at 0.7652 0.7481 0.5062
Nb ×4 at 0.9267 0.2622 0.8375
O ×4 at 0.0704 0.6325 0.3489
O ×4 at 0.7202 0.6211 0.7241
O ×4 at 0.3821 0.6093 0.0544
O ×4 at 0.2105 0.6005 0.2282
O ×4 at 0.8420 0.6248 0.5898
O ×4 at 0.0237 0.1209 0.9123
O ×4 at 0.9961 0.4307 0.2460
O ×4 at 0.6593 0.4388 0.5864
O ×4 at 0.3322 0.4442 0.9120
O ×4 at 0.9308 0.6456 0.1542
O ×4 at 0.6168 0.6076 0.4457
O ×4 at 0.2834 0.6285 0.7730
O ×4 at 0.7907 0.6044 0.2725
O ×4 at 0.9725 0.1170 0.5922
O ×4 at 0.1585 0.6413 0.9085
O ×4 at 0.0075 0.8414 0.2537
O ×4 at 0.1407 0.3003 0.5712
O ×4 at 0.8579 0.3169 0.9285
O ×4 at 0.7982 0.5966 0.9084
O ×4 at 0.0036 0.0803 0.2522
O ×4 at 0.2043 0.5901 0.5928
Volume 416.4 Å³ per formula unit, formation energy −1920 kcal/mol

### NbVO4
Space group P2_1 (No. 4), 12 atoms in the conventional cell
Cell: a = 4.627 Å, b = 6.157 Å, c = 4.627 Å, β = 91.44 °
Nb ×2 at 0.5048 0.5212 0.4988
V ×2 at 0.9991 0.2446 0.0010
O ×2 at 0.7969 0.4889 0.7968
O ×2 at 0.8030 0.9894 0.8027
O ×2 at 0.6968 0.7467 0.3025
O ×2 at 0.6959 0.2456 0.3047
Volume 65.9 Å³ per formula unit, formation energy −377 kcal/mol

### NbV3O8
Space group P1 (No. 1), 24 atoms in the conventional cell
Cell: a = 5.821 Å, b = 5.825 Å, c = 9.251 Å, α = 88.54 °, β = 89.85 °, γ = 60.39 °
Nb ×1 at 0.3802 0.3259 0.5058
Nb ×1 at 0.6292 0.6566 0.0051
V ×1 at 0.1234 0.2079 0.7689
V ×1 at 0.1563 0.6675 0.7873
V ×1 at 0.6459 0.1478 0.7996
V ×1 at 0.3549 0.8461 0.2883
V ×1 at 0.8757 0.3380 0.2805
V ×1 at 0.8493 0.8262 0.2916
O ×1 at 0.1928 0.1643 0.4011
O ×1 at 0.0229 0.4798 0.6559
O ×1 at 0.3110 0.3301 0.8923
O ×1 at 0.9751 0.0088 0.6933
O ×1 at 0.0155 0.0014 0.1942
O ×1 at 0.1956 0.6543 0.4000
O ×1 at 0.4618 0.0467 0.6652
O ×1 at 0.4761 0.4720 0.6667
O ×1 at 0.3208 0.8452 0.9006
O ×1 at 0.6877 0.1678 0.4018
O ×1 at 0.5286 0.5159 0.1656
O ×1 at 0.5219 0.9525 0.1642
O ×1 at 0.6876 0.6538 0.3943
O ×1 at 0.8073 0.3426 0.8978
O ×1 at 0.9680 0.5104 0.1595
O ×1 at 0.8122 0.8383 0.9050
Volume 136.3 Å³ per formula unit, formation energy −694 kcal/mol

### NbVO5
Space group Pna2_1 (No. 33), 28 atoms in the conventional cell
Cell: a = 11.909 Å, b = 6.886 Å, c = 5.498 Å
Nb ×4 at 0.9389 0.8504 0.7619
V ×4 at 0.8474 0.5279 0.2586
O ×4 at 0.0088 0.0294 0.9527
O ×4 at 0.9223 0.3194 0.2381
O ×4 at 0.8864 0.6840 0.0283
O ×4 at 0.8716 0.6309 0.5261
O ×4 at 0.7965 0.9758 0.7345
Volume 112.7 Å³ per formula unit, formation energy −413 kcal/mol

### NbV3O8
Space group P1 (No. 1), 24 atoms in the conventional cell
Cell: a = 5.784 Å, b = 5.813 Å, c = 9.217 Å, α = 89.95 °, β = 89.24 °, γ = 61.63 °
Nb ×1 at 0.3541 0.3612 0.4976
Nb ×1 at 0.6582 0.6244 0.9956
V ×1 at 0.3467 0.8735 0.7206
V ×1 at 0.6533 0.1286 0.2177
V ×1 at 0.8420 0.3568 0.7043
V ×1 at 0.1655 0.1512 0.2080
V ×1 at 0.8467 0.8363 0.7196
V ×1 at 0.1448 0.6434 0.2147
O ×1 at 0.1770 0.1823 0.5986
O ×1 at 0.3367 0.8074 0.0999
O ×1 at 0.4807 0.0354 0.3398
O ×1 at 0.5131 0.9715 0.8404
O ×1 at 0.3338 0.3169 0.1050
O ×1 at 0.6696 0.7090 0.6056
O ×1 at 0.9920 0.9826 0.3053
O ×1 at 0.9961 0.0124 0.8066
O ×1 at 0.6679 0.1842 0.5974
O ×1 at 0.8244 0.8116 0.1001
O ×1 at 0.0428 0.4757 0.3379
O ×1 at 0.5151 0.5347 0.8303
O ×1 at 0.4812 0.4710 0.3321
O ×1 at 0.9522 0.5402 0.8395
O ×1 at 0.8233 0.3144 0.0969
O ×1 at 0.1827 0.6752 0.6022
Volume 136.3 Å³ per formula unit, formation energy −695 kcal/mol

### NbVO5
Space group P4/n (No. 85), 14 atoms in the conventional cell, origin choice 2
Cell: a = 6.632 Å, c = 4.056 Å
Nb ×2 at 0.2500 0.2500 0.8087
V ×2 at 0.7500 0.2500 0.5000
O ×8 at 0.7009 0.0431 0.2626
O ×2 at 0.2500 0.2500 0.2430
Volume 89.2 Å³ per formula unit, formation energy −416 kcal/mol
Same arrangement of atoms: NbPO5, TaPO5